# Crystal structure (calculated, machine-learned potential, ±0.03 eV/atom)

CrTe
Space group F-43m (No. 216), 8 atoms in the conventional cell
Cell: a = 6.194 Å
Cr ×4 at 0.5000 0.5000 0.0000; neighbours 4 Te at 2.68 Å
Te ×4 at 0.2500 0.7500 0.7500; neighbours 4 Cr at 2.68 Å
Volume 59.4 Å³ per formula unit, formation energy 0.009 eV/atom